Relaxed crystal structures (calculated, ±0.07 eV/atom)

### SnH58C16N22S4O18
Space group P-1 (No. 2), 119 atoms in the conventional cell
Cell: a = 7.326 Å, b = 10.438 Å, c = 15.684 Å, α = 103.79 °, β = 91.61 °, γ = 105.99 °
Sn ×1 at 0.0000 0.5000 0.0000
H ×2 at 0.2775 0.2651 0.4796
H ×2 at 0.1985 0.7634 0.0268
H ×2 at 0.0074 0.2469 0.3391
H ×2 at 0.1533 0.8884 0.5275
H ×2 at 0.6734 0.4870 0.7441
H ×2 at 0.3840 0.9505 0.8281
H ×2 at 0.1354 0.3902 0.7088
H ×2 at 0.4170 0.7527 0.5150
H ×2 at 0.8960 0.9545 0.4217
H ×2 at 0.2131 0.3842 0.5616
H ×2 at 0.6512 0.4113 0.3334
H ×2 at 0.5212 0.9938 0.9272
H ×2 at 0.8037 0.6018 0.6356
H ×2 at 0.2770 0.8452 0.2158
H ×2 at 0.9598 0.9703 0.9188
H ×2 at 0.6946 0.6973 0.2823
H ×2 at 0.4041 0.3125 0.1979
H ×2 at 0.6679 0.7763 0.9101
H ×2 at 0.2561 0.3045 0.9386
H ×2 at 0.3668 0.2485 0.8451
H ×2 at 0.3240 0.6582 0.9612
H ×2 at 0.2949 0.7450 0.6911
H ×2 at 0.3086 0.0486 0.5168
H ×2 at 0.8391 0.4457 0.8071
H ×2 at 0.6688 0.3237 0.9228
H ×2 at 0.1485 0.8301 0.3099
H ×2 at 0.9361 0.1026 0.7735
H ×2 at 0.7594 0.3664 0.5658
H ×2 at 0.0737 0.9399 0.8217
C ×2 at 0.8152 0.6409 0.1704
C ×2 at 0.7530 0.9994 0.0633
C ×2 at 0.4937 0.3907 0.5741
C ×2 at 0.2437 0.6706 0.0184
C ×2 at 0.9339 0.4259 0.3523
C ×2 at 0.7841 0.0025 0.4409
C ×2 at 0.8109 0.1103 0.7383
C ×2 at 0.7426 0.6004 0.8721
S ×2 at 0.6490 0.9878 0.3432
S ×2 at 0.6802 0.9408 0.6826
N ×2 at 0.2612 0.5053 0.1960
N ×2 at 0.9201 0.0292 0.1121
N ×2 at 0.3595 0.3143 0.1368
N ×2 at 0.2501 0.6413 0.6756
N ×2 at 0.3776 0.6699 0.4625
N ×2 at 0.5133 0.9480 0.6183
N ×2 at 0.7136 0.6940 0.1237
N ×2 at 0.9460 0.6494 0.6430
N ×2 at 0.3115 0.3370 0.5380
N ×2 at 0.4025 0.9962 0.8933
N ×2 at 0.7861 0.6471 0.2541
O ×2 at 0.7405 0.9647 0.9805
O ×2 at 0.0084 0.4441 0.6269
O ×2 at 0.9398 0.5858 0.1361
O ×2 at 0.2283 0.9293 0.7073
O ×2 at 0.1647 0.3800 0.0537
O ×2 at 0.3903 0.1295 0.2507
O ×2 at 0.4253 0.1565 0.7036
O ×2 at 0.1946 0.1163 0.3743
O ×2 at 0.5412 0.4924 0.6406
Volume 1114.2 Å³ per formula unit, formation energy -0.510 eV/atom

### UPdSi
Space group Pnma (No. 62), 12 atoms in the conventional cell
Cell: a = 6.955 Å, b = 4.123 Å, c = 7.675 Å
U ×4 at 0.0124 0.2500 0.8186
Si ×4 at 0.7795 0.2500 0.3865
Pd ×4 at 0.3500 0.7500 0.9331
Volume 55.0 Å³ per formula unit, formation energy -0.679 eV/atom


Relaxed crystal structures (±5 kJ/mol per atom)

Pb2CO4
Space group P2_12_12_1 (No. 19), 28 atoms in the conventional cell
Cell: a = 5.106 Å, b = 9.014 Å, c = 9.214 Å
Pb ×4 at 0.5135 0.5545 0.0828
Pb ×4 at 0.4619 0.2430 0.8454
C ×4 at 0.4897 0.4945 0.3994
O ×4 at 0.7089 0.4925 0.3331
O ×4 at 0.2262 0.4945 0.8287
O ×4 at 0.5175 0.9850 0.9601
O ×4 at 0.5441 0.3164 0.0705
Volume 106.0 Å³ per formula unit, formation energy -937 kJ/mol

KCu2H2C2N2BrO
Space group Pnma (No. 62), 44 atoms in the conventional cell
Cell: a = 7.417 Å, b = 10.168 Å, c = 9.486 Å
K ×4 at 0.9441 0.2500 0.0838
Cu ×8 at 0.7501 0.0622 0.7314
H ×8 at 0.5240 0.1754 0.0803
C ×8 at 0.7558 0.5059 0.9143
Br ×4 at 0.4990 0.2500 0.7620
N ×8 at 0.7408 0.0320 0.5341
O ×4 at 0.5649 0.2500 0.1345
Volume 178.9 Å³ per formula unit, formation energy -518 kJ/mol

Sc2Si3
Space group P-6m2 (No. 187), 5 atoms in the conventional cell
Cell: a = 4.035 Å, c = 6.448 Å
Sc ×2 at 0.3333 0.6667 0.2354
Si ×1 at 0.6667 0.3333 0.5000
Si ×1 at 0.0000 0.0000 0.0000
Si ×1 at 0.0000 0.0000 0.5000
Volume 90.9 Å³ per formula unit, formation energy -173 kJ/mol